## Relaxed crystal structures (computed, from a machine-learned potential, ±3 kJ/mol per atom)

### Li4Mn5CrP6O24
Space group P1 (No. 1), 40 atoms in the conventional cell
Cell: a = 8.155 Å, b = 8.425 Å, c = 8.447 Å, α = 60.51 °, β = 89.58 °, γ = 63.86 °
Li ×1 at 0.2180 0.8915 0.3704
Li ×1 at 0.8016 0.1365 0.6095
Li ×1 at 0.7699 0.5029 0.8999
Li ×1 at 0.6098 0.9410 0.2192
Mn ×1 at 0.0690 0.8701 0.0213
Mn ×1 at 0.0314 0.3330 0.3152
Mn ×1 at 0.4825 0.0277 0.5176
Mn ×1 at 0.4775 0.6793 0.1628
Mn ×1 at 0.9831 0.6775 0.6629
Cr ×1 at 0.5519 0.2907 0.8529
P ×1 at 0.2900 0.4678 0.4620
P ×1 at 0.2681 0.7693 0.7636
P ×1 at 0.2219 0.1936 0.0387
P ×1 at 0.7686 0.8099 0.9589
P ×1 at 0.7479 0.2085 0.2449
P ×1 at 0.7063 0.5495 0.5308
O ×1 at 0.0508 0.8620 0.7212
O ×1 at 0.0376 0.3990 0.9064
O ×1 at 0.1401 0.6472 0.4734
O ×1 at 0.3141 0.5728 0.2565
O ×1 at 0.4790 0.3453 0.6063
O ×1 at 0.2398 0.3040 0.4846
O ×1 at 0.3143 0.8119 0.9105
O ×1 at 0.3254 0.8808 0.5881
O ×1 at 0.6369 0.7956 0.0880
O ×1 at 0.2774 0.1709 0.2265
O ×1 at 0.7692 0.0204 0.8829
O ×1 at 0.6632 0.4490 0.1239
O ×1 at 0.3566 0.5360 0.8403
O ×1 at 0.1935 0.0048 0.0908
O ×1 at 0.7125 0.7976 0.7949
O ×1 at 0.3879 0.1734 0.9502
O ×1 at 0.6708 0.1330 0.4176
O ×1 at 0.7024 0.1402 0.1198
O ×1 at 0.7570 0.7172 0.4988
O ×1 at 0.5102 0.6860 0.3837
O ×1 at 0.6927 0.4401 0.7361
O ×1 at 0.8412 0.3839 0.4939
O ×1 at 0.9702 0.6388 0.0845
O ×1 at 0.9598 0.1186 0.3132
Volume 436.9 Å³ per formula unit, formation energy -9631 kJ/mol

### Li4Mn3CrP4O16
Space group Pm (No. 6), 28 atoms in the conventional cell
Cell: a = 4.701 Å, b = 6.113 Å, c = 10.289 Å, β = 90.75 °
Li ×2 at 0.9917 0.2472 0.9980
Li ×2 at 0.5050 0.7527 0.5022
Mn ×1 at 0.9671 0.0000 0.2808
Mn ×1 at 0.5311 0.0000 0.7815
Mn ×1 at 0.4694 0.5000 0.2199
Cr ×1 at 0.0493 0.5000 0.7169
P ×1 at 0.9157 0.5000 0.4115
P ×1 at 0.5897 0.5000 0.9048
P ×1 at 0.4034 0.0000 0.0913
P ×1 at 0.0902 0.0000 0.5910
O ×1 at 0.8034 0.5000 0.5517
O ×2 at 0.7782 0.3002 0.3423
O ×1 at 0.7669 0.0000 0.5927
O ×1 at 0.7270 0.0000 0.0952
O ×2 at 0.7219 0.2979 0.8385
O ×1 at 0.7047 0.5000 0.0455
O ×1 at 0.2781 0.0000 0.9527
O ×2 at 0.2729 0.7994 0.1613
O ×1 at 0.2647 0.5000 0.8957
O ×1 at 0.2385 0.5000 0.4065
O ×2 at 0.2237 0.8010 0.6621
O ×1 at 0.2143 0.0000 0.4535
Volume 295.6 Å³ per formula unit, formation energy -6913 kJ/mol

### Li6MnCr3P6O24
Space group P1 (No. 1), 40 atoms in the conventional cell
Cell: a = 8.342 Å, b = 8.369 Å, c = 8.472 Å, α = 91.46 °, β = 118.43 °, γ = 119.21 °
Li ×1 at 0.1177 0.2034 0.1793
Li ×1 at 0.4925 0.7605 0.8678
Li ×1 at 0.8728 0.3132 0.5449
Li ×1 at 0.5000 0.2355 0.1037
Li ×1 at 0.8886 0.8075 0.8007
Li ×1 at 0.1362 0.6955 0.4379
Mn ×1 at 0.2880 0.8526 0.1275
Cr ×1 at 0.7099 0.1420 0.8516
Cr ×1 at 0.2849 0.3635 0.6274
Cr ×1 at 0.7159 0.6345 0.3500
P ×1 at 0.7812 0.0459 0.2484
P ×1 at 0.2250 0.4581 0.9663
P ×1 at 0.5142 0.7557 0.5463
P ×1 at 0.4884 0.2408 0.4378
P ×1 at 0.7762 0.5417 0.0130
P ×1 at 0.2141 0.9551 0.7231
O ×1 at 0.2287 0.1187 0.6486
O ×1 at 0.3662 0.3198 0.4569
O ×1 at 0.7942 0.0389 0.0722
O ×1 at 0.5822 0.5495 0.8680
O ×1 at 0.9800 0.2420 0.4050
O ×1 at 0.5812 0.0503 0.2027
O ×1 at 0.0353 0.3311 0.9890
O ×1 at 0.1508 0.3802 0.7616
O ×1 at 0.3433 0.6121 0.5880
O ×1 at 0.6298 0.2096 0.6135
O ×1 at 0.2984 0.0582 0.2559
O ×1 at 0.7006 0.3296 0.9805
O ×1 at 0.2982 0.6709 0.9978
O ×1 at 0.7050 0.9345 0.7301
O ×1 at 0.3747 0.7922 0.3777
O ×1 at 0.6577 0.3826 0.3942
O ×1 at 0.8536 0.6209 0.2187
O ×1 at 0.9665 0.6712 0.9894
O ×1 at 0.4111 0.9448 0.7700
O ×1 at 0.0150 0.7546 0.5724
O ×1 at 0.4190 0.4506 0.1115
O ×1 at 0.2026 0.9785 0.8965
O ×1 at 0.6352 0.6796 0.5196
O ×1 at 0.7650 0.8739 0.3057
Volume 427.6 Å³ per formula unit, formation energy -9801 kJ/mol

---

## Relaxed crystal structures (±0.7 kcal/mol per atom)

### LiMnCrTi3P6O24
Space group R3 (No. 146), 108 atoms in the conventional cell
Cell: a = 8.494 Å, c = 20.761 Å
Li ×3 at 0.3333 0.6667 0.6658; neighbours 6 O at 2.20–2.28 Å
Ti ×3 at 0.3333 0.6667 0.8075; neighbours 6 O at 1.90–1.94 Å
Ti ×3 at 0.3333 0.6667 0.0217; neighbours 6 O at 1.86–2.03 Å
Ti ×3 at 0.3333 0.6667 0.5247; neighbours 6 O at 1.88–1.99 Å
Mn ×3 at 0.3333 0.6667 0.1674; neighbours 6 O at 2.19–2.22 Å
Cr ×3 at 0.3333 0.6667 0.3088; neighbours 6 O at 1.91–2.00 Å
P ×9 at 0.9571 0.3338 0.0829; neighbours 4 O at 1.50–1.55 Å
P ×9 at 0.2935 0.2927 0.2495; neighbours 4 O at 1.52–1.54 Å
O ×9 at 0.9842 0.1688 0.0817; neighbours 1 P at 1.53 Å, 1 Ti at 1.94 Å, 1 Li at 2.28 Å
O ×9 at 0.5227 0.6696 0.4773; neighbours 1 P at 1.54 Å, 1 Ti at 1.88 Å
O ×9 at 0.8300 0.5197 0.2545; neighbours 1 P at 1.52 Å, 1 Ti at 1.99 Å, 1 Li at 2.20 Å
O ×9 at 0.1382 0.4751 0.3560; neighbours 1 P at 1.50 Å, 1 Cr at 1.91 Å
O ×9 at 0.1471 0.5061 0.0881; neighbours 1 P at 1.55 Å, 1 Ti at 2.03 Å, 1 Mn at 2.22 Å
O ×9 at 0.3105 0.4801 0.2446; neighbours 1 P at 1.53 Å, 1 Cr at 2.00 Å, 1 Mn at 2.19 Å
O ×9 at 0.1468 0.6695 0.8568; neighbours 1 P at 1.52 Å, 1 Ti at 1.90 Å
O ×9 at 0.3351 0.4788 0.9767; neighbours 1 P at 1.54 Å, 1 Ti at 1.86 Å
Volume 432.4 Å³ per formula unit, formation energy -2271 kcal/mol

### Li2MnCr2Ti2P6O24
Space group P-1 (No. 2), 37 atoms in the conventional cell
Cell: a = 8.474 Å, b = 8.478 Å, c = 8.496 Å, α = 119.82 °, β = 90.46 °, γ = 119.53 °
Li ×2 at 0.6714 0.6451 0.9413; neighbours 5 O at 1.98–2.46 Å
Ti ×2 at 0.6387 0.7878 0.4236; neighbours 6 O at 1.87–1.96 Å
Mn ×1 at 0.0000 0.5000 0.5000; neighbours 6 O at 2.18–2.27 Å
Cr ×2 at 0.8609 0.2146 0.0745; neighbours 6 O at 1.91–2.01 Å
P ×2 at 0.5376 0.2866 0.2482; neighbours 4 O at 1.52–1.54 Å
P ×2 at 0.0400 0.9993 0.7499; neighbours 4 O at 1.52–1.54 Å
P ×2 at 0.7560 0.2905 0.7462; neighbours 4 O at 1.50–1.54 Å
O ×2 at 0.8010 0.2918 0.9176; neighbours 1 P at 1.50 Å, 1 Cr at 1.91 Å
O ×2 at 0.6352 0.9117 0.9326; neighbours 1 P at 1.52 Å, 1 Cr at 1.94 Å, 1 Li at 2.46 Å
O ×2 at 0.5702 0.4851 0.2545; neighbours 1 P at 1.54 Å, 1 Ti at 1.96 Å, 1 Li at 2.02 Å
O ×2 at 0.4951 0.2975 0.4266; neighbours 1 P at 1.53 Å, 1 Ti at 1.89 Å
O ×2 at 0.6034 0.3417 0.7592; neighbours 1 P at 1.54 Å, 1 Ti at 1.96 Å, 1 Li at 1.98 Å
O ×2 at 0.0305 0.1436 0.9444; neighbours 1 P at 1.52 Å, 1 Cr at 1.97 Å, 1 Li at 2.07 Å
O ×2 at 0.8773 0.8996 0.5801; neighbours 1 P at 1.52 Å, 1 Ti at 1.89 Å
O ×2 at 0.7240 0.2984 0.2552; neighbours 1 P at 1.53 Å, 1 Cr at 1.99 Å, 1 Mn at 2.27 Å
O ×2 at 0.0346 0.8048 0.7272; neighbours 1 P at 1.54 Å, 1 Cr at 2.01 Å, 1 Mn at 2.18 Å
O ×2 at 0.2383 0.1609 0.7563; neighbours 1 P at 1.54 Å, 1 Ti at 1.96 Å, 1 Li at 2.10 Å
O ×2 at 0.6821 0.0678 0.5566; neighbours 1 P at 1.53 Å, 1 Ti at 1.87 Å
O ×2 at 0.9288 0.4655 0.7339; neighbours 1 P at 1.54 Å, 1 Cr at 1.99 Å, 1 Mn at 2.20 Å
Volume 434.0 Å³ per formula unit, formation energy -2278 kcal/mol